## MgWO2 polymorphs (computed, ±3 kJ/mol)

a) P-1, 47.8 Å³ per formula unit, relative energy 109.7 kJ/mol
   Mg: 5 to 6 O at 1.96–2.46 Å
   W: 4 O at 2.06–2.24 Å, 3 to 4 W at 2.30–2.85 Å
   O: 1 to 3 W at 2.06–2.24 Å, 2 to 4 Mg at 1.96–2.46 Å
b) C2/m, 43.4 Å³ per formula unit, relative energy 212.6 kJ/mol
   Mg: 4 to 5 O at 1.94–2.05 Å
   W: 6 O at 2.13–2.33 Å, 4 W at 2.75–2.81 Å
   O: 1 to 3 Mg at 1.94–2.05 Å, 3 W at 2.13–2.33 Å
c) P1, 44.6 Å³ per formula unit, relative energy 0.0 kJ/mol
   Mg: 5 to 6 O at 1.95–2.25 Å
   W: 3 to 4 O at 1.97–2.27 Å, 4 to 6 W at 2.55–2.88 Å
   O: 1 to 3 W at 1.97–2.27 Å, 2 to 4 Mg at 1.95–2.25 Å

* * *

## MgWO3 polymorphs

A) Pnma, 52.6 Å³ per formula unit, relative energy 0.0 kJ/mol
   Mg: 4 O at 2.02–2.07 Å
   W: 6 O at 2.01–2.07 Å
   O: 2 W at 2.01 Å, 1 Mg at 2.04 Å
   O: 2 Mg at 2.02–2.07 Å, 2 W at 2.07 Å

B) P4mm, 63.8 Å³ per formula unit, relative energy 117.9 kJ/mol
   Mg: 4 O at 2.05 Å
   W: 6 O at 1.91–2.04 Å
   O: 2 W at 2.04 Å, 2 Mg at 2.05 Å
   O: 2 W at 1.91–1.93 Å